# EPaO4 in I4_1/amd (No. 141): E = Pm, Sm, Eu, Tb, Er, Tm and Yb (calculated, machine-learned potential, ±0.9 kcal/mol per atom)

compound: PmPaO4, SmPaO4, EuPaO4, TbPaO4, ErPaO4, TmPaO4, YbPaO4
a (Å): 5.428, 5.410, 5.396, 5.365, 5.325, 5.312, 5.302
c (Å): 10.752, 10.736, 10.717, 10.691, 10.649, 10.633, 10.616
volume per formula unit (Å³): 79.2, 78.6, 78.0, 76.9, 75.5, 75.0, 74.6
energy of formation (kcal/mol): -561, -559, -539, -563, -566, -565, -549